# Crystal structures (computed, from a machine-learned potential, ±0.05 eV per atom)

### Hf2PdAl3
Space group P6_3/mmc (No. 194), 12 atoms in the conventional cell
Cell: a = 5.281 Å, c = 8.311 Å
Hf ×4 at 0.6667 0.3333 0.4323; neighbours 4 Hf at 3.03–3.25 Å, 9 Al at 3.04 Å, 3 Pd at 3.10 Å
Al ×6 at 0.1696 0.3393 0.2500; neighbours 2 Pd at 2.59 Å, 4 Al at 2.59–2.69 Å, 6 Hf at 3.04 Å
Pd ×2 at 0.0000 0.0000 0.5000; neighbours 6 Al at 2.59 Å, 6 Hf at 3.10 Å
Volume 100.4 Å³ per formula unit, formation energy -4.03 eV per formula unit

### HfPtAl
Space group P-62c (No. 190), 18 atoms in the conventional cell
Cell: a = 7.055 Å, c = 7.148 Å
Hf ×6 at 0.4140 0.3913 0.7500; neighbours 5 Pt at 2.77–2.85 Å, 6 Al at 2.98–3.14 Å, 6 Hf at 3.50–3.95 Å
Al ×6 at 0.0000 0.2600 0.5000; neighbours 4 Pt at 2.56–2.66 Å, 6 Hf at 2.98–3.14 Å
Pt ×4 at 0.3333 0.6667 0.9694; neighbours 3 Al at 2.66 Å, 6 Hf at 2.77–2.85 Å, 1 Pt at 3.14 Å
Pt ×2 at 0.0000 0.0000 0.7500; neighbours 6 Al at 2.56 Å, 3 Hf at 2.84 Å
Volume 51.3 Å³ per formula unit, formation energy -3.24 eV per formula unit

### HfPt2Al
Space group Fm-3m (No. 225), 16 atoms in the conventional cell
Cell: a = 6.381 Å
Hf ×4 at 0.0000 0.5000 0.0000; neighbours 8 Pt at 2.76 Å, 6 Al at 3.19 Å
Al ×4 at 0.5000 0.5000 0.0000; neighbours 8 Pt at 2.76 Å, 6 Hf at 3.19 Å
Pt ×8 at 0.2500 0.7500 0.7500; neighbours 4 Al at 2.76 Å, 4 Hf at 2.76 Å, 6 Pt at 3.19 Å
Volume 65.0 Å³ per formula unit, formation energy -4.02 eV per formula unit